Mixtures of solids and their lowest-energy products at 0 K (computed)

8 GeBr2 + 4 Ti → 7 Ge + GeBr4 + 4 TiBr3
Formation energies (eV): GeBr2 -1.73; Ti 0.00; Ge 0.00; GeBr4 -3.58; TiBr3 -5.60.
ΔE = 7×(0.00) + 1×(-3.58) + 4×(-5.60) − 8×(-1.73) − 4×(0.00) = -12.14 ± 0.6 eV

HgBr2 + Au: no products of lower energy found

EuI2 + SnI4: no products of lower energy found

CsI + MgI2 → CsMgI3
Formation energies (eV): CsI -3.61; MgI2 -3.81; CsMgI3 -7.54.
ΔE = 1×(-7.54) − 1×(-3.61) − 1×(-3.81) = -0.12 ± 0.04 eV

PbSe2 + K2Se → 2 KSe + PbSe
Formation energies (eV): PbSe2 -0.97; K2Se -3.84; KSe -2.24; PbSe -1.01.
ΔE = 2×(-2.24) + 1×(-1.01) − 1×(-0.97) − 1×(-3.84) = -0.68 ± 0.18 eV

SrCl2 + SnCl2: no products of lower energy found


GeBr2 + Eu = Ge + EuBr2
Formation energies (kJ/mol): GeBr2 -166.8; Eu 0.0; Ge 0.0; EuBr2 -699.4.
ΔE = 1×(0.0) + 1×(-699.4) − 1×(-166.8) − 1×(0.0) ≈ -533 ± 8 kJ/mol

In2Se3 + Bi: no products of lower energy found

BiI3 + PtI4: no products of lower energy found

2 Tb2O3 + 3 WO2 = W + 2 Tb2WO6
Formation energies (kJ/mol): Tb2O3 -1860; WO2 -593; W 0; Tb2WO6 -2851.
ΔE = 1×(0) + 2×(-2851) − 2×(-1860) − 3×(-593) = -203 ± 40 kJ/mol

PbCl2 + AgCl: no products of lower energy found

Rb2Te + La2Te3: no products of lower energy found


5 GeBr4 + 4 Ta → 5 Ge + 4 TaBr5   −142 ± 13 kcal/mol
Gd2Te3 + Mg → 2 GdTe + MgTe   −6 ± 5 kcal/mol
PtTe2 + HfTe2: no products of lower energy found
Bi2O3 + TcO2: no products of lower energy found
Ce2Te3 + La2Te3: no products of lower energy found
Pm2O3 + Pu: no products of lower energy found
CdCl2 + MnCl2: no products of lower energy found
5 In2O3 + 6 Ta → 10 In + 3 Ta2O5   −376 ± 14 kcal/mol